Mixtures of solids and their lowest-energy products at 0 K (calculated)

AcN + GdN: no products of lower energy found

As2S3 + MnS: no products of lower energy found

Tm2Te3 + 3 Ca → 2 Tm + 3 CaTe
Formation energies (kcal/mol): Tm2Te3 -187.0; Ca 0.0; Tm 0.0; CaTe -87.4.
ΔE = 2×(0.0) + 3×(-87.4) − 1×(-187.0) − 3×(0.0) ≈ -75 ± 7 kcal/mol

DyF3 + Tb: no products of lower energy found